# Crystal structure (calculated, ±0.03 eV per atom)

Rb4TmI6
Space group R-3c (No. 167), 66 atoms in the conventional cell
Cell: a = 13.977 Å, c = 17.267 Å
Rb ×18 at 0.6667 0.7147 0.0833; neighbours 8 I at 3.72–3.88 Å
Rb ×6 at 0.0000 0.0000 0.7500; neighbours 6 I at 3.58 Å
Tm ×6 at 0.0000 0.0000 0.0000; neighbours 6 I at 3.13 Å
I ×36 at 0.4969 0.8638 0.0618; neighbours 1 Tm at 3.13 Å, 5 Rb at 3.58–3.88 Å
Volume 486.9 Å³ per formula unit, formation energy -18.75 eV per formula unit